# Crystal structures of LiMg14W (calculated, from a machine-learned potential, ±2 kcal/mol)

1) P4/mmm, 338.1 Å³ per formula unit, relative energy 0.0 kcal/mol
   Li: 12 Mg at 3.07–3.10 Å
   Mg: 12 Mg at 3.07–3.25 Å
   Mg: 12 Mg at 3.07–3.15 Å
   Mg: 8 Mg at 3.05 Å, 2 W at 3.07 Å, 2 Li at 3.07 Å
   Mg: 12 Mg at 3.07–3.20 Å
   Mg: 10 Mg at 2.96–3.25 Å, 1 W at 2.99 Å, 1 Li at 3.10 Å
   W: 12 Mg at 2.99–3.07 Å
2) P-6m2, 339.4 Å³ per formula unit, relative energy 5.4 kcal/mol
   Li: 12 Mg at 3.12 Å
   Mg: 10 Mg at 3.07–3.18 Å, 2 Li at 3.13 Å
   Mg: 10 Mg at 3.03–3.14 Å, 2 W at 3.13 Å
   Mg: 1 W at 2.97 Å, 10 Mg at 3.01–3.25 Å, 1 Li at 3.12 Å
   Mg: 12 Mg at 3.07–3.13 Å
   W: 12 Mg at 2.97–3.13 Å

# Crystal structures of MgWO4 (±7 meV/atom)

a) P2/c, 72.0 Å³ per formula unit, energy above the lowest 63 meV/atom
   Mg: 6 O at 2.03–2.10 Å
   W: 6 O at 1.80–2.00 Å
   O: 1 W at 1.80 Å, 2 Mg at 2.05–2.10 Å
   O: 2 W at 1.97–2.00 Å, 1 Mg at 2.03 Å
b) P2/c, 64.9 Å³ per formula unit, energy above the lowest 0 meV/atom
   Mg: 6 O at 2.04–2.16 Å
   W: 6 O at 1.79–2.13 Å
   O: 1 W at 1.79 Å, 2 Mg at 2.07–2.16 Å
   O: 2 W at 1.90–2.13 Å, 1 Mg at 2.04 Å

# Crystal structures of Mg3WO6

A) P2_1/c, 101.0 Å³ per formula unit, energy above the lowest 0 meV/atom
   Mg: 6 O at 2.00–2.12 Å
   Mg: 6 O at 2.03–2.48 Å
   W: 6 O at 1.89–1.94 Å
   O: 1 W at 1.94 Å, 3 Mg at 2.03–2.12 Å
   O: 1 W at 1.91 Å, 3 Mg at 2.06–2.42 Å
   O: 1 W at 1.89 Å, 3 Mg at 2.00–2.48 Å

B) Pa-3, 117.4 Å³ per formula unit, energy above the lowest 9 meV/atom
   Mg: 5 O at 1.96–2.12 Å
   W: 6 O at 1.84–2.03 Å
   O: 1 W at 1.84 Å, 2 Mg at 2.04–2.12 Å
   O: 3 Mg at 1.96–2.04 Å, 1 W at 2.03 Å

# Mg14AW in P-6m2 (No. 187): A = Ti, Cr, Mn and Co (±5 kJ/mol per atom)

Mg14TiW: a 6.253 Å; c 9.917 Å; A–Mg distance 3.07 Å; formation energy 319 kJ/mol. Mg14CrW: a 6.224 Å; c 9.966 Å; A–Mg distance 3.08 Å; formation energy 334 kJ/mol. Mg14MnW: a 6.227 Å; c 9.965 Å; A–Mg distance 3.08 Å; formation energy 280 kJ/mol. Mg14CoW: a 6.171 Å; c 9.804 Å; A–Mg distance 2.96 Å; formation energy 322 kJ/mol.

# Crystal structures of MgW2O5 (±5 kJ/mol)

1) P-1, 88.7 Å³ per formula unit, energy above the lowest 0.0 kJ/mol
   Mg: 7 O at 2.05–2.36 Å
   W: 5 O at 1.75–2.17 Å, 2 W at 2.90 Å
   W: 6 O at 1.96–2.10 Å, 4 W at 2.51–2.90 Å
   O: 2 W at 1.97–2.10 Å, 2 Mg at 2.06 Å
   O: 3 W at 1.98–2.17 Å, 1 Mg at 2.29 Å
   O: 3 W at 2.04–2.08 Å, 1 Mg at 2.36 Å
   O: 2 W at 1.96–2.03 Å, 1 Mg at 2.10 Å
   O: 1 W at 1.75 Å, 2 Mg at 2.05–2.07 Å
2) Cmcm, 108.6 Å³ per formula unit, energy above the lowest 27.0 kJ/mol
   Mg: 6 O at 1.97–2.47 Å
   W: 5 O at 1.74–2.48 Å, 1 W at 2.48 Å
   O: 2 Mg at 1.97 Å, 2 W at 2.10 Å
   O: 3 W at 1.98–2.48 Å, 1 Mg at 2.47 Å
   O: 1 W at 1.74 Å, 1 Mg at 2.01 Å

# Relaxed crystal structures (±1.2 kcal/mol per atom)

MgWO2
Space group P-1 (No. 2), 16 atoms in the conventional cell
Cell: a = 2.767 Å, b = 8.371 Å, c = 8.462 Å, α = 79.35 °, β = 83.32 °, γ = 88.62 °
Mg ×2 at 0.8207 0.9137 0.3171; neighbours 6 O at 1.98–2.46 Å
Mg ×2 at 0.3235 0.2715 0.3488; neighbours 5 O at 1.96–2.19 Å
W ×2 at 0.0280 0.8661 0.9850; neighbours 4 O at 2.06–2.15 Å, 3 W at 2.30–2.77 Å
W ×2 at 0.3498 0.5821 0.3769; neighbours 4 O at 2.11–2.24 Å, 4 W at 2.49–2.85 Å
O ×2 at 0.5245 0.2185 0.8354; neighbours 3 W at 2.06–2.22 Å, 2 Mg at 2.16–2.46 Å
O ×2 at 0.1071 0.5469 0.7448; neighbours 2 Mg at 2.01–2.19 Å, 2 W at 2.11–2.15 Å
O ×2 at 0.6028 0.8958 0.7874; neighbours 3 Mg at 1.96–2.27 Å, 2 W at 2.13–2.15 Å
O ×2 at 0.2586 0.8122 0.4766; neighbours 4 Mg at 1.98–2.09 Å, 1 W at 2.24 Å
Volume 47.8 Å³ per formula unit, formation energy -164 kcal/mol

---

AlV2O4
Space group R-3m (No. 166), 84 atoms in the conventional cell
Cell: a = 5.738 Å, c = 28.848 Å
Al ×6 at 0.3333 0.6667 0.8496; neighbours 4 O at 1.76 Å
Al ×6 at 0.3333 0.6667 0.9761; neighbours 4 O at 1.76 Å
V ×3 at 0.0000 0.0000 0.0000; neighbours 6 O at 2.05 Å
V ×3 at 0.6667 0.3333 0.8333; neighbours 6 O at 2.03 Å, 6 V at 2.83 Å
V ×18 at 0.5141 0.4859 0.7507; neighbours 6 O at 2.03–2.10 Å, 3 V at 2.63–2.83 Å
O ×6 at 0.3333 0.6667 0.7883; neighbours 1 Al at 1.77 Å, 3 V at 2.10 Å
O ×6 at 0.6667 0.3333 0.7038; neighbours 1 Al at 1.76 Å, 3 V at 2.03 Å
O ×18 at 0.4976 0.5024 0.8726; neighbours 1 Al at 1.76 Å, 3 V at 2.03 Å
O ×18 at 0.1636 0.8364 0.9569; neighbours 1 Al at 1.78 Å, 3 V at 2.05–2.08 Å
Volume 68.6 Å³ per formula unit, formation energy -451 kcal/mol

---

BaCaCO3
Space group P6_3mc (No. 186), 12 atoms in the conventional cell
Cell: a = 5.135 Å, c = 13.408 Å
Ba ×2 at 0.3333 0.6667 0.0050; neighbours 6 O at 2.79 Å
Ca ×2 at 0.3333 0.6667 0.3024; neighbours 3 O at 2.34 Å
C ×2 at 0.0000 0.0000 0.4221; neighbours 3 O at 1.28 Å
O ×6 at 0.7118 0.8559 0.4242; neighbours 1 C at 1.28 Å, 1 Ca at 2.34 Å, 2 Ba at 2.79 Å
Volume 153.1 Å³ per formula unit, formation energy -271 kcal/mol

---

ZrWC2
Space group R-3m (No. 166), 12 atoms in the conventional cell
Cell: a = 3.177 Å, c = 15.586 Å
Zr ×3 at 0.6667 0.3333 0.3333; neighbours 6 C at 2.30 Å, 6 Zr at 3.18 Å, 6 W at 3.18 Å
W ×3 at 0.3333 0.6667 0.1667; neighbours 6 C at 2.20 Å, 6 W at 3.18 Å, 6 Zr at 3.18 Å
C ×6 at 0.6667 0.3333 0.0887; neighbours 3 W at 2.20 Å, 3 Zr at 2.30 Å
Volume 45.4 Å³ per formula unit, formation energy -46 kcal/mol
Same arrangement of atoms: YUSb2, TiMoC2

---

CuTb3GeSe7
Space group P6_3 (No. 173), 24 atoms in the conventional cell
Cell: a = 10.283 Å, c = 5.969 Å
Tb ×6 at 0.7759 0.1319 0.2534; neighbours 8 Se at 2.86–3.23 Å
Cu ×2 at 0.0000 0.0000 0.2129; neighbours 3 Se at 2.36 Å
Ge ×2 at 0.3333 0.6667 0.3383; neighbours 4 Se at 2.31–2.36 Å
Se ×6 at 0.7376 0.8366 0.2305; neighbours 1 Cu at 2.36 Å, 4 Tb at 2.86–3.23 Å
Se ×2 at 0.3333 0.6667 0.9513; neighbours 1 Ge at 2.31 Å, 3 Tb at 3.05 Å
Se ×6 at 0.5170 0.0945 0.0010; neighbours 1 Ge at 2.36 Å, 3 Tb at 2.91–3.11 Å
Volume 273.3 Å³ per formula unit, formation energy -418 kcal/mol
Same arrangement of atoms: CuPr3GeS7, CuNd3SnS7, AgPr3SiSe7, CuPr3SnSe7

---

CsDyS2
Space group R-3m (No. 166), 12 atoms in the conventional cell
Cell: a = 4.070 Å, c = 23.838 Å
Cs ×3 at 0.3333 0.6667 0.6667; neighbours 6 S at 3.45 Å
Dy ×3 at 0.6667 0.3333 0.8333; neighbours 6 S at 2.76 Å
S ×6 at 0.0000 0.0000 0.7724; neighbours 3 Dy at 2.76 Å, 3 Cs at 3.45 Å
Volume 114.0 Å³ per formula unit, formation energy -199 kcal/mol
Same arrangement of atoms: NaAlO2, RbSmSe2, RbYS2, CsLuS2

# Relaxed crystal structure

### Mg3W
Space group Pmm2 (No. 25), 4 atoms in the conventional cell
Cell: a = 2.844 Å, b = 4.898 Å, c = 5.384 Å
Mg ×1 at 0.0000 0.5000 0.6517; neighbours 8 Mg at 2.84–3.06 Å, 4 W at 3.04 Å
Mg ×1 at 0.0000 0.0000 0.3272; neighbours 8 Mg at 2.84–3.24 Å, 4 W at 2.98 Å
Mg ×1 at 0.5000 0.0000 0.8685; neighbours 10 Mg at 2.84–3.24 Å, 2 W at 2.89 Å
W ×1 at 0.5000 0.5000 0.1526; neighbours 2 W at 2.84 Å, 10 Mg at 2.89–3.05 Å
Volume 75.0 Å³ per formula unit, formation energy 45 kcal/mol

# Relaxed crystal structures (±0.03 eV/atom)

Li2Mg11W12O48
Space group Pm (No. 6), 73 atoms in the conventional cell
Cell: a = 5.134 Å, b = 10.589 Å, c = 17.146 Å, β = 90.80 °
Li ×1 at 0.2412 0.5000 0.7063; neighbours 6 O at 2.14–2.24 Å
Li ×1 at 0.1023 0.0000 0.7468; neighbours 6 O at 2.02–2.22 Å
Mg ×1 at 0.8903 0.5000 0.2507; neighbours 6 O at 2.00–2.05 Å
Mg ×2 at 0.7384 0.3221 0.9728; neighbours 6 O at 1.99–2.19 Å
Mg ×2 at 0.7523 0.8277 0.4657; neighbours 6 O at 1.99–2.24 Å
Mg ×1 at 0.6041 0.0000 0.7515; neighbours 6 O at 2.02–2.06 Å
Mg ×1 at 0.3902 0.5000 0.2499; neighbours 6 O at 2.00–2.05 Å
Mg ×2 at 0.2662 0.3219 0.5278; neighbours 6 O at 2.00–2.17 Å
Mg ×2 at 0.2291 0.8279 0.0352; neighbours 6 O at 1.99–2.24 Å
W ×1 at 0.7615 0.0000 0.9481; neighbours 4 O at 1.75–1.82 Å
W ×2 at 0.7841 0.2785 0.6589; neighbours 5 O at 1.73–2.62 Å
W ×2 at 0.7254 0.7789 0.1674; neighbours 5 O at 1.74–2.42 Å
W ×1 at 0.7251 0.5000 0.4440; neighbours 4 O at 1.77–1.80 Å
W ×1 at 0.2900 0.0000 0.5535; neighbours 4 O at 1.75–1.81 Å
W ×2 at 0.2540 0.7308 0.8426; neighbours 4 O at 1.75–1.84 Å
W ×2 at 0.2343 0.7789 0.3332; neighbours 5 O at 1.74–2.44 Å
W ×1 at 0.2037 0.5000 0.0562; neighbours 4 O at 1.77–1.80 Å
O ×2 at 0.9859 0.8680 0.3776; neighbours 1 W at 1.77 Å, 1 Mg at 1.99 Å
O ×1 at 0.9171 0.5000 0.9942; neighbours 1 W at 1.80 Å, 2 Mg at 2.13 Å
O ×2 at 0.9691 0.8517 0.2232; neighbours 2 W at 1.74–2.44 Å
O ×2 at 0.9108 0.2653 0.0797; neighbours 1 W at 1.85 Å, 2 Mg at 2.06–2.11 Å
O ×2 at 0.9229 0.3665 0.4638; neighbours 1 W at 1.77 Å, 2 Mg at 2.12–2.24 Å
O ×2 at 0.8488 0.8687 0.7069; neighbours 1 W at 1.79 Å, 1 Li at 2.02 Å, 1 Mg at 2.03 Å
O ×1 at 0.8431 0.0000 0.8492; neighbours 1 W at 1.75 Å, 1 Mg at 2.06 Å, 1 Li at 2.22 Å
O ×1 at 0.6426 0.5000 0.3431; neighbours 1 W at 1.78 Å, 2 Mg at 2.04 Å
O ×2 at 0.6371 0.3744 0.2054; neighbours 1 W at 1.81 Å, 2 Mg at 2.00 Å
O ×2 at 0.5628 0.1342 0.9670; neighbours 1 W at 1.78 Å, 2 Mg at 2.13–2.19 Å
O ×2 at 0.5963 0.7639 0.5707; neighbours 1 W at 1.84 Å, 2 Mg at 2.05–2.09 Å
O ×2 at 0.5603 0.3697 0.7080; neighbours 1 W at 1.73 Å, 1 Li at 2.14 Å
O ×1 at 0.5700 0.0000 0.4901; neighbours 1 W at 1.81 Å, 2 Mg at 2.10 Å
O ×2 at 0.5216 0.3572 0.8779; neighbours 1 W at 1.76 Å, 1 Mg at 1.99 Å
O ×2 at 0.4727 0.8677 0.1228; neighbours 1 W at 1.77 Å, 1 Mg at 1.99 Å
O ×1 at 0.4453 0.5000 0.5066; neighbours 1 W at 1.80 Å, 2 Mg at 2.13 Å
O ×2 at 0.4719 0.8514 0.2769; neighbours 2 W at 1.74–2.42 Å
O ×2 at 0.4286 0.2647 0.4207; neighbours 1 W at 1.85 Å, 2 Mg at 2.07–2.12 Å
O ×2 at 0.3988 0.3665 0.0356; neighbours 1 W at 1.77 Å, 2 Mg at 2.11–2.24 Å
O ×2 at 0.3526 0.8731 0.7965; neighbours 1 W at 1.78 Å, 1 Mg at 2.02 Å, 1 Li at 2.04 Å
O ×1 at 0.3709 0.0000 0.6531; neighbours 1 W at 1.75 Å, 1 Mg at 2.06 Å, 1 Li at 2.13 Å
O ×1 at 0.1339 0.5000 0.1573; neighbours 1 W at 1.78 Å, 2 Mg at 2.04 Å
O ×2 at 0.1415 0.3742 0.2950; neighbours 1 W at 1.81 Å, 2 Mg at 2.00 Å
O ×2 at 0.0934 0.8649 0.5338; neighbours 1 W at 1.78 Å, 2 Mg at 2.13–2.17 Å
O ×2 at 0.0555 0.7671 0.9283; neighbours 1 W at 1.84 Å, 2 Mg at 2.04–2.13 Å
O ×2 at 0.0620 0.3586 0.7782; neighbours 2 W at 1.75–2.62 Å, 1 Li at 2.15 Å
O ×1 at 0.0450 0.0000 0.0126; neighbours 1 W at 1.82 Å, 2 Mg at 2.09 Å
O ×2 at 0.0591 0.3637 0.6222; neighbours 1 W at 1.80 Å, 1 Mg at 2.00 Å, 1 Li at 2.24 Å
Volume 932.0 Å³ per formula unit, formation energy -2.520 eV/atom

Li2Mg2W3O12
Space group Pc (No. 7), 76 atoms in the conventional cell
Cell: a = 10.441 Å, b = 5.098 Å, c = 20.316 Å, β = 120.57 °
Li ×2 at 0.4553 0.0220 0.6987; neighbours 6 O at 2.10–2.25 Å
Li ×2 at 0.4530 0.9926 0.0321; neighbours 6 O at 2.06–2.25 Å
Li ×2 at 0.0036 0.6463 0.7530; neighbours 6 O at 2.01–2.15 Å
Li ×2 at 0.5482 0.5154 0.7996; neighbours 6 O at 2.11–2.24 Å
Mg ×2 at 0.9992 0.1466 0.7496; neighbours 6 O at 2.01–2.07 Å
Mg ×2 at 0.1021 0.0039 0.0270; neighbours 6 O at 2.01–2.16 Å
Mg ×2 at 0.5430 0.5076 0.4720; neighbours 6 O at 2.03–2.11 Å
Mg ×2 at 0.8936 0.5003 0.4709; neighbours 6 O at 2.01–2.16 Å
W ×2 at 0.8031 0.0307 0.0564; neighbours 5 O at 1.76–2.78 Å
W ×2 at 0.3690 0.0275 0.3420; neighbours 4 O at 1.76–1.79 Å
W ×2 at 0.8094 0.0228 0.3407; neighbours 5 O at 1.75–2.68 Å
W ×2 at 0.1929 0.5320 0.4432; neighbours 4 O at 1.76–1.80 Å
W ×2 at 0.6362 0.5026 0.1590; neighbours 4 O at 1.76–1.81 Å
W ×2 at 0.1852 0.5285 0.1571; neighbours 4 O at 1.75–1.82 Å
O ×2 at 0.2373 0.1887 0.6244; neighbours 1 W at 1.78 Å, 1 Mg at 2.01 Å, 1 Li at 2.17 Å
O ×2 at 0.5131 0.2280 0.6283; neighbours 1 W at 1.76 Å, 2 Li at 2.06–2.10 Å
O ×2 at 0.2509 0.1908 0.0060; neighbours 1 W at 1.79 Å, 1 Mg at 2.04 Å, 1 Li at 2.15 Å
O ×2 at 0.4063 0.1716 0.7832; neighbours 1 W at 1.76 Å, 2 Li at 2.16–2.21 Å
O ×2 at 0.6629 0.1953 0.7875; neighbours 1 W at 1.75 Å, 2 Li at 2.11–2.18 Å
O ×2 at 0.9320 0.1684 0.9251; neighbours 1 W at 1.82 Å, 2 Mg at 2.06–2.10 Å
O ×2 at 0.4143 0.1697 0.9237; neighbours 1 W at 1.79 Å, 1 Mg at 2.03 Å, 1 Li at 2.22 Å
O ×2 at 0.6536 0.1801 0.5350; neighbours 1 W at 1.76 Å, 1 Mg at 2.06 Å, 1 Li at 2.25 Å
O ×2 at 0.9207 0.1628 0.5352; neighbours 1 W at 1.79 Å, 2 Mg at 2.09–2.16 Å
O ×2 at 0.9118 0.0983 0.2951; neighbours 1 W at 1.78 Å, 1 Mg at 2.03 Å, 1 Li at 2.04 Å
O ×2 at 0.1754 0.1027 0.2942; neighbours 1 W at 1.78 Å, 1 Li at 2.01 Å, 1 Mg at 2.03 Å
O ×2 at 0.9046 0.0992 0.1552; neighbours 1 W at 1.76 Å, 1 Mg at 2.07 Å, 1 Li at 2.15 Å
O ×2 at 0.4856 0.6872 0.8734; neighbours 1 W at 1.79 Å, 1 Mg at 2.03 Å, 1 Li at 2.11 Å
O ×2 at 0.7567 0.6978 0.8749; neighbours 1 W at 1.79 Å, 1 Mg at 2.01 Å, 1 Li at 2.13 Å
O ×2 at 0.7425 0.6862 0.4929; neighbours 1 W at 1.82 Å, 2 Mg at 2.07–2.11 Å
O ×2 at 0.3393 0.6718 0.7127; neighbours 1 W at 1.75 Å, 2 Li at 2.14–2.25 Å
O ×2 at 0.6046 0.7098 0.7185; neighbours 2 W at 1.77–2.68 Å, 2 Li at 2.12–2.24 Å
O ×2 at 0.5966 0.6843 0.5753; neighbours 2 W at 1.81–2.78 Å, 1 Mg at 2.08 Å, 1 Li at 2.10 Å
O ×2 at 0.0619 0.6663 0.5737; neighbours 1 W at 1.82 Å, 2 Mg at 2.08–2.11 Å
O ×2 at 0.0752 0.6689 0.9633; neighbours 1 W at 1.80 Å, 2 Mg at 2.07–2.16 Å
O ×2 at 0.3501 0.6595 0.9638; neighbours 1 W at 1.77 Å, 1 Li at 2.11 Å, 1 Mg at 2.11 Å
O ×2 at 0.8259 0.6031 0.2063; neighbours 1 W at 1.78 Å, 1 Mg at 2.01 Å, 1 Li at 2.04 Å
O ×2 at 0.0898 0.6076 0.2059; neighbours 1 W at 1.77 Å, 1 Mg at 2.03 Å, 1 Li at 2.07 Å
O ×2 at 0.0951 0.6171 0.3454; neighbours 1 W at 1.76 Å, 1 Mg at 2.06 Å, 1 Li at 2.10 Å
Volume 232.7 Å³ per formula unit, formation energy -2.516 eV/atom